# Relaxed crystal structures (calculated, machine-learned potential, ±1.2 kcal/mol per atom)

DyIrIn
Space group P-62m (No. 189), 9 atoms in the conventional cell
Cell: a = 7.392 Å, c = 3.921 Å
Dy ×3; neighbours 5 Ir at 2.98–3.00 Å, 6 In at 3.17–3.28 Å, 6 Dy at 3.89–3.92 Å
In ×3; neighbours 4 Ir at 2.73–2.79 Å, 6 Dy at 3.17–3.28 Å, 2 In at 3.28 Å
Ir ×1; neighbours 6 In at 2.73 Å, 3 Dy at 3.00 Å
Ir ×2; neighbours 3 In at 2.79 Å, 6 Dy at 2.98 Å
Volume 61.9 Å³ per formula unit, formation energy -53 kcal/mol
Same arrangement of atoms: NiPdSi, GdPdCd, SmRhIn, LuPtSn

SrCaLaSbO6
Space group F-43m (No. 216), 40 atoms in the conventional cell
Cell: a = 8.499 Å
Sr ×4; neighbours 12 O at 3.01 Å
Ca ×4; neighbours 12 O at 3.01 Å
La ×4; neighbours 6 O at 2.29 Å
Sb ×4; neighbours 6 O at 1.96 Å
O ×24; neighbours 1 Sb at 1.96 Å, 1 La at 2.29 Å, 2 Sr at 3.01 Å, 2 Ca at 3.01 Å
Volume 153.5 Å³ per formula unit, formation energy -632 kcal/mol
Same arrangement of atoms: KSrMnBiO6, BaCaInNbO6, KCaInWO6, CaPrMnSbO6

Mg2Si3
Space group P1 (No. 1), 20 atoms in the conventional cell
Cell: a = 3.747 Å, b = 5.870 Å, c = 17.256 Å, α = 93.88 °, β = 92.61 °, γ = 97.20 °
Mg ×1; neighbours 8 Si at 2.70–3.02 Å, 3 Mg at 2.92–3.44 Å
Mg ×1; neighbours 7 Si at 2.72–3.03 Å, 3 Mg at 3.07–3.24 Å
Mg ×1; neighbours 7 Si at 2.71–3.06 Å, 3 Mg at 3.06–3.35 Å
Mg ×1; neighbours 6 Si at 2.67–2.99 Å, 3 Mg at 3.09–3.35 Å
Mg ×1; neighbours 5 Si at 2.65–3.04 Å, 3 Mg at 3.07–3.26 Å
Mg ×1; neighbours 8 Si at 2.71–3.11 Å, 3 Mg at 2.92–3.44 Å
Mg ×1; neighbours 6 Si at 2.71–3.15 Å, 3 Mg at 3.13–3.26 Å
Mg ×1; neighbours 7 Si at 2.69–3.11 Å, 3 Mg at 3.00–3.22 Å
Si ×1; neighbours 3 Si at 2.39–2.48 Å, 4 Mg at 2.76–3.05 Å
Si ×1; neighbours 3 Si at 2.41–2.48 Å, 5 Mg at 2.77–3.06 Å
Si ×1; neighbours 3 Si at 2.39–2.43 Å, 4 Mg at 2.76–3.02 Å
Si ×1; neighbours 3 Si at 2.41–2.43 Å, 4 Mg at 2.81–3.04 Å
Si ×1; neighbours 3 Si at 2.35–2.46 Å, 3 Mg at 2.71–2.87 Å
Si ×1; neighbours 2 Si at 2.42 Å, 6 Mg at 2.71–2.95 Å
Si ×1; neighbours 3 Si at 2.39–2.44 Å, 4 Mg at 2.69–3.15 Å
Si ×1; neighbours 3 Si at 2.43–2.44 Å, 5 Mg at 2.92–3.11 Å
Si ×1; neighbours 3 Si at 2.35–2.46 Å, 3 Mg at 2.67–2.94 Å
Si ×1; neighbours 3 Si at 2.43 Å, 4 Mg at 2.81–3.11 Å
Si ×1; neighbours 2 Si at 2.42 Å, 6 Mg at 2.70–2.95 Å
Si ×1; neighbours 1 Si at 2.41 Å, 6 Mg at 2.65–2.88 Å
Volume 93.8 Å³ per formula unit, formation energy 15 kcal/mol

ZrNi4In
Space group F-43m (No. 216), 24 atoms in the conventional cell
Cell: a = 6.875 Å
Zr ×4; neighbours 12 Ni at 2.85 Å, 4 In at 2.98 Å
In ×4; neighbours 12 Ni at 2.85 Å, 4 Zr at 2.98 Å
Ni ×16; neighbours 6 Ni at 2.43 Å, 3 In at 2.85 Å, 3 Zr at 2.85 Å
Volume 81.2 Å³ per formula unit, formation energy -60 kcal/mol
Same arrangement of atoms: DyErMn4, Be4CuSi, TbCu4Ag, UIrPt4

LaMn2Si2
Space group I4/mmm (No. 139), 10 atoms in the conventional cell
Cell: a = 4.123 Å, c = 10.587 Å
La ×2; neighbours 8 Si at 3.17 Å, 8 Mn at 3.35 Å, 4 La at 4.12 Å
Mn ×4; neighbours 4 Si at 2.49 Å, 4 Mn at 2.92 Å, 4 La at 3.35 Å
Si ×4; neighbours 4 Mn at 2.49 Å, 1 Si at 2.50 Å, 4 La at 3.17 Å
Volume 90.0 Å³ per formula unit, formation energy -68 kcal/mol
Same arrangement of atoms: YbZn2Si2, LuMn2Si2, NpMn2Ge2, SmZn2Ga2

Na2MgSn3P4S2O24
Space group P1 (No. 1), 108 atoms in the conventional cell
Cell: a = 8.475 Å, b = 8.479 Å, c = 22.246 Å, α = 89.81 °, β = 89.99 °, γ = 60.03 °
Na: neighbours 6 O at 2.31–2.77 Å
Mg: neighbours 6 O at 1.95–2.21 Å
Sn: neighbours 6 O at 1.96–2.15 Å
P: neighbours 4 O at 1.47–1.56 Å
S: neighbours 4 O at 1.42–1.51 Å
O: neighbours 0 to 1 S at 1.42–1.51 Å, 0 to 1 Sn at 1.96–2.15 Å, 0 to 1 P at 1.47–1.56 Å, 0 to 1 Mg at 1.95–2.21 Å, 0 to 1 Na at 2.31–2.77 Å
Volume 461.6 Å³ per formula unit, formation energy -1866 kcal/mol

La4Al2O9
Space group P1 (No. 1), 15 atoms in the conventional cell
Cell: a = 5.559 Å, b = 6.483 Å, c = 7.058 Å, α = 86.75 °, β = 83.70 °, γ = 87.89 °
La ×1; neighbours 6 O at 2.32–2.81 Å
La ×1; neighbours 7 O at 2.35–3.00 Å
La ×1; neighbours 7 O at 2.25–2.74 Å
La ×1; neighbours 6 O at 2.33–2.63 Å
Al ×1; neighbours 4 O at 1.73–1.77 Å
Al ×1; neighbours 4 O at 1.74–1.76 Å
O ×1; neighbours 2 Al at 1.76 Å, 2 La at 2.48–2.51 Å
O ×1; neighbours 1 Al at 1.73 Å, 3 La at 2.42–2.74 Å
O ×1; neighbours 1 Al at 1.76 Å, 3 La at 2.33–3.00 Å
O ×1; neighbours 1 Al at 1.76 Å, 3 La at 2.51–2.81 Å
O ×1; neighbours 1 Al at 1.77 Å, 3 La at 2.40–2.71 Å
O ×1; neighbours 1 Al at 1.75 Å, 3 La at 2.60–2.75 Å
O ×1; neighbours 3 La at 2.32–2.36 Å
O ×1; neighbours 1 Al at 1.74 Å, 3 La at 2.33–2.57 Å
O ×1; neighbours 3 La at 2.25–2.35 Å
Volume 252.3 Å³ per formula unit, formation energy -1208 kcal/mol

KCu2NbS4
Space group Ama2 (No. 40), 32 atoms in the conventional cell
Cell: a = 7.364 Å, b = 18.150 Å, c = 5.490 Å
K ×4; neighbours 9 S at 3.36–3.73 Å
Nb ×4; neighbours 4 S at 2.27–2.33 Å, 4 Cu at 2.75 Å
Cu ×4; neighbours 4 S at 2.32–2.33 Å, 2 Nb at 2.76 Å
Cu ×4; neighbours 4 S at 2.32–2.34 Å, 2 Nb at 2.75 Å
S ×4; neighbours 3 Cu at 2.32 Å, 1 Nb at 2.33 Å, 1 K at 3.36 Å
S ×4; neighbours 1 Nb at 2.27 Å, 1 Cu at 2.34 Å, 4 K at 3.38–3.73 Å
S ×8; neighbours 1 Nb at 2.30 Å, 2 Cu at 2.32 Å, 2 K at 3.52–3.54 Å
Volume 183.4 Å³ per formula unit, formation energy -175 kcal/mol